## Relaxed crystal structure (computed, machine-learned potential, ±0.03 eV per atom)

Al2TiO5
Space group Cmcm (No. 63), 32 atoms in the conventional cell
Cell: a = 3.586 Å, b = 9.318 Å, c = 9.627 Å
Ti ×4; neighbours 6 O at 1.82–2.13 Å
Al ×8; neighbours 6 O at 1.82–2.07 Å
O ×8; neighbours 3 Al at 1.85–1.99 Å, 1 Ti at 2.13 Å
O ×8; neighbours 1 Ti at 1.82 Å, 2 Al at 1.82–1.89 Å
O ×4; neighbours 2 Ti at 1.94 Å, 2 Al at 2.07 Å
Volume 80.4 Å³ per formula unit, formation energy −26.99 eV per formula unit